## Relaxed crystal structures (computed, machine-learned potential, ±0.03 eV per atom)

OsO2F4
Space group P6_1 (No. 169), 42 atoms in the conventional cell
Cell: a = 9.387 Å, c = 10.438 Å
Os ×6 at 0.4233 0.5053 0.6800; neighbours 2 O at 1.69 Å, 4 F at 1.84–1.90 Å
O ×6 at 0.6731 0.5632 0.3223; neighbours 1 Os at 1.69 Å
O ×6 at 0.5799 0.4667 0.6961; neighbours 1 Os at 1.69 Å
F ×6 at 0.7161 0.6919 0.0997; neighbours 1 Os at 1.85 Å
F ×6 at 0.8311 0.5532 0.8942; neighbours 1 Os at 1.84 Å
F ×6 at 0.6972 0.2665 0.8063; neighbours 1 Os at 1.90 Å
F ×6 at 0.0917 0.5107 0.1782; neighbours 1 Os at 1.88 Å
Volume 132.7 Å³ per formula unit, formation energy -8.83 eV per formula unit

LiMnSi2O6
Space group P1 (No. 1), 80 atoms in the conventional cell
Cell: a = 5.208 Å, b = 8.713 Å, c = 18.160 Å, α = 89.83 °, β = 88.90 °, γ = 89.95 °
Li: neighbours 4 to 6 O at 1.94–2.40 Å
Mn: neighbours 5 to 6 O at 1.87–2.45 Å
Si: neighbours 4 O at 1.57–1.69 Å
O: neighbours 1 to 2 Si at 1.57–1.69 Å, 0 to 2 Mn at 1.87–2.45 Å, 0 to 2 Li at 1.94–2.40 Å
Volume 103.0 Å³ per formula unit, formation energy -27.66 eV per formula unit

GdMnO3
Space group Pnma (No. 62), 20 atoms in the conventional cell
Cell: a = 5.855 Å, b = 7.399 Å, c = 5.294 Å
Gd ×4 at 0.5824 0.2500 0.5176; neighbours 9 O at 2.28–3.19 Å
Mn ×4 at 0.0000 0.0000 0.5000; neighbours 6 O at 1.91–2.22 Å
O ×4 at 0.9668 0.2500 0.3940; neighbours 2 Mn at 1.94 Å, 3 Gd at 2.28–3.19 Å
O ×8 at 0.8253 0.0514 0.7970; neighbours 2 Mn at 1.91–2.22 Å, 3 Gd at 2.32–2.57 Å
Volume 57.3 Å³ per formula unit, formation energy -15.09 eV per formula unit

Na5Sn4Si3P3O24
Space group P1 (No. 1), 117 atoms in the conventional cell
Cell: a = 8.813 Å, b = 8.821 Å, c = 22.057 Å, α = 89.95 °, β = 89.89 °, γ = 60.04 °
Na: neighbours 6 to 8 O at 2.30–3.00 Å
Si: neighbours 4 O at 1.60–1.64 Å
Sn: neighbours 6 O at 1.93–2.13 Å
P: neighbours 4 O at 1.51–1.54 Å
O: neighbours 0 to 1 P at 1.51–1.54 Å, 1 Sn at 1.93–2.13 Å, 0 to 3 Na at 2.30–3.00 Å, 0 to 1 Si at 1.60–1.64 Å
Volume 495.2 Å³ per formula unit, formation energy -96.84 eV per formula unit

---

## Relaxed crystal structure (±0.05 eV/atom)

Nd2PdSi3
Space group P6/mmm (No. 191), 12 atoms in the conventional cell
Cell: a = 8.197 Å, c = 4.182 Å
Nd ×3 at 0.5000 0.0000 0.5000; neighbours 4 Pd at 3.16 Å, 8 Si at 3.16 Å, 8 Nd at 4.10–4.18 Å
Nd ×1 at 0.0000 0.0000 0.5000; neighbours 12 Si at 3.15 Å, 8 Nd at 4.10–4.18 Å
Si ×6 at 0.1658 0.3316 0.0000; neighbours 2 Si at 2.35 Å, 1 Pd at 2.38 Å, 6 Nd at 3.15 Å
Pd ×2 at 0.3333 0.6667 0.0000; neighbours 3 Si at 2.38 Å, 6 Nd at 3.16 Å
Volume 121.7 Å³ per formula unit, formation energy -0.972 eV/atom
Same arrangement of atoms: Er2PdSi3, Tm2PdSi3, Dy2PdSi3, Nd2RhSi3